Relaxed crystal structures (computed, ±0.05 eV per atom)

MgY4Pd
Space group F-43m (No. 216), 96 atoms in the conventional cell
Cell: a = 13.800 Å
Y ×16 at 0.5999 0.0999 0.0999
Y ×24 at 0.4387 0.2500 0.2500
Y ×24 at 0.3161 0.5000 0.0000
Mg ×16 at 0.3296 0.3296 0.8296
Pd ×16 at 0.3935 0.8935 0.8935
Volume 164.3 Å³ per formula unit, formation energy -2.24 eV per formula unit
Same arrangement of atoms: Sm4PtCd, Ho4PdCd, Er4IrIn, MgTm4Co

YFeB4
Space group Pbam (No. 55), 24 atoms in the conventional cell
Cell: a = 5.882 Å, b = 11.376 Å, c = 3.379 Å
Y ×4 at 0.3733 0.1503 0.0000
Fe ×4 at 0.3669 0.4117 0.0000
B ×4 at 0.1113 0.0460 0.5000
B ×4 at 0.1391 0.4684 0.5000
B ×4 at 0.0244 0.1904 0.5000
B ×4 at 0.2175 0.3163 0.5000
Volume 56.5 Å³ per formula unit, formation energy -3.80 eV per formula unit

GeN2F5
Space group Pm (No. 6), 16 atoms in the conventional cell
Cell: a = 6.527 Å, b = 5.776 Å, c = 8.158 Å, β = 90.61 °
Ge ×1 at 0.5343 0.5000 0.7238
Ge ×1 at 0.0299 0.0000 0.2748
N ×1 at 0.5770 0.5000 0.3147
N ×1 at 0.0796 0.0000 0.6832
N ×1 at 0.4981 0.0000 0.0778
N ×1 at 0.0103 0.5000 0.9277
F ×1 at 0.5058 0.5000 0.9284
F ×1 at 0.9932 0.0000 0.0704
F ×2 at 0.6641 0.2618 0.6703
F ×1 at 0.2594 0.0000 0.7596
F ×1 at 0.3011 0.5000 0.6355
F ×1 at 0.7583 0.5000 0.2438
F ×2 at 0.1621 0.7621 0.3287
F ×1 at 0.8003 0.0000 0.3650
Volume 153.8 Å³ per formula unit, formation energy -5.36 eV per formula unit

Ho2RhB6
Space group Pbam (No. 55), 36 atoms in the conventional cell
Cell: a = 9.117 Å, b = 11.463 Å, c = 3.605 Å
Ho ×4 at 0.3229 0.4137 0.0000
Ho ×4 at 0.4443 0.1264 0.0000
B ×4 at 0.1100 0.4699 0.5000
B ×4 at 0.1333 0.3160 0.5000
B ×4 at 0.0533 0.0663 0.5000
B ×4 at 0.4829 0.2873 0.5000
B ×4 at 0.2482 0.0792 0.5000
B ×4 at 0.2926 0.2350 0.5000
Rh ×4 at 0.1390 0.1789 0.0000
Volume 94.2 Å³ per formula unit, formation energy -6.37 eV per formula unit

Relaxed crystal structure (±0.7 kcal/mol per atom)

### Sr2Cu2PrBi2O8
Space group C2/m (No. 12), 30 atoms in the conventional cell
Cell: a = 30.118 Å, b = 3.822 Å, c = 3.844 Å, β = 94.81 °
Sr ×4; neighbours 9 O at 2.58–2.81 Å
Pr ×2; neighbours 8 O at 2.47 Å
Cu ×4; neighbours 5 O at 1.91–2.40 Å
Bi ×4; neighbours 3 O at 2.08–2.25 Å
O ×4; neighbours 2 Cu at 1.91 Å, 2 Pr at 2.47 Å, 2 Sr at 2.70 Å
O ×4; neighbours 2 Cu at 1.92 Å, 2 Pr at 2.47 Å, 2 Sr at 2.69 Å
O ×4; neighbours 2 Bi at 2.25 Å, 1 Sr at 2.58 Å
O ×4; neighbours 1 Bi at 2.08 Å, 1 Cu at 2.40 Å, 4 Sr at 2.75–2.81 Å
Volume 220.4 Å³ per formula unit, formation energy -695 kcal/mol